# Reactions of solids, 0 K (calculated)

MoCl4 + 3 TeCl4 ⟶ MoTe3Cl16
Formation energies (eV): MoCl4 -4.795; TeCl4 -3.394; MoTe3Cl16 -14.988.
ΔE = 1×(-14.988) − 1×(-4.795) − 3×(-3.394) ≈ -0.01 ± 0.6 eV

3 NaBr + LuBr3 ⟶ Na3LuBr6
Formation energies (eV): NaBr -3.680; LuBr3 -7.962; Na3LuBr6 -19.375.
ΔE = 1×(-19.375) − 3×(-3.680) − 1×(-7.962) ≈ -0.37 ± 0.07 eV

2 Ta2O5 + 5 BaO ⟶ Ba5Ta4O15
Formation energies (eV): Ta2O5 -21.48; BaO -5.73; Ba5Ta4O15 -80.63.
ΔE = 1×(-80.63) − 2×(-21.48) − 5×(-5.73) = -9.02 ± 0.4 eV

7 GeO2 + 2 CdO ⟶ Cd2Ge7O16
Formation energies (eV): GeO2 -6.0117; CdO -2.6617; Cd2Ge7O16 -47.5925.
ΔE = 1×(-47.5925) − 7×(-6.0117) − 2×(-2.6617) ≈ -0.19 ± 0.4 eV

3 Cs2O + Dy2O3 ⟶ 2 Cs3DyO3
Formation energies (eV): Cs2O -3.52; Dy2O3 -19.39; Cs3DyO3 -15.20.
ΔE = 2×(-15.20) − 3×(-3.52) − 1×(-19.39) = -0.45 ± 0.2 eV

7 Na2O + 2 CoO ⟶ Na14Co2O9
Formation energies (eV): Na2O -4.291; CoO -2.409; Na14Co2O9 -35.836.
ΔE = 1×(-35.836) − 7×(-4.291) − 2×(-2.409) ≈ -0.98 ± 0.4 eV

7 Si3N4 + Ca3N2 ⟶ 3 CaSi7N10
Formation energies (eV): Si3N4 -8.75; Ca3N2 -4.22; CaSi7N10 -22.19.
ΔE = 3×(-22.19) − 7×(-8.75) − 1×(-4.22) = -1.10 ± 1.4 eV

5 PbO + SO3 ⟶ Pb5SO8
Formation energies (eV): PbO -2.253; SO3 -4.853; Pb5SO8 -18.918.
ΔE = 1×(-18.918) − 5×(-2.253) − 1×(-4.853) ≈ -2.80 ± 0.3 eV


# Mixtures of solids and their lowest-energy products at 0 K

15 MoCl4 + 20 In = 3 Mo + 4 In5Cl9 + 12 MoCl2   -3244 ± 80 kJ/mol
RhF3 + Nd = Rh + NdF3   -1065 ± 10 kJ/mol
Hg2F2 + Pt: no products of lower energy found
3 OsBr4 + 4 Bi = 3 Os + 4 BiBr3   -863 ± 40 kJ/mol
SrBr2 + LuBr3: no products of lower energy found
BiBr3 + Nd = Bi + NdBr3   -581 ± 10 kJ/mol


2 MoCl6 + 3 Hg2Cl2 → 6 HgCl2 + 2 MoCl3   -3.90 ± 0.19 eV
KCl + Ru: no products of lower energy found
Al2Se3 + PdSe2: no products of lower energy found
AsF5 + Pt: no products of lower energy found


# Mo chlorides (±3 kJ/mol per atom of the compound)

| compound | Cl per Mo | formation energy per Mo (kJ/mol) | formation energy per Cl (kJ/mol) |
| --- | --- | --- | --- |
| MoCl2 | 2.00 | -310 | -155 |
| MoCl3 | 3.00 | -415 | -138 |
| MoCl4 | 4.00 | -463 | -116 |
| MoCl5 | 5.00 | -509 | -102 |
| MoCl6 | 6.00 | -522 | -87 |

2 MoCl2 + Cl2 → 2 MoCl3: -210 ± 15 kJ/mol, or -105 per Cl
2 MoCl3 + Cl2 → 2 MoCl4: -95 ± 19 kJ/mol, or -47 per Cl
2 MoCl4 + Cl2 → 2 MoCl5: -94 ± 20 kJ/mol, or -47 per Cl


# Mixtures of solids and their lowest-energy products at 0 K

3 MoCl6 + Au = AuCl3 + 3 MoCl5   -20 ± 10 kcal/mol
BeF2 + 2 Na = Be + 2 NaF   -28 ± 2 kcal/mol
Ga2S3 + 2 Nd = 2 Ga + Nd2S3   -179 ± 6 kcal/mol


# Crystal structures of MoCl3 (±3 kJ/mol)

A) C2/m, 87.9 Å³ per formula unit, relative energy 0.3 kJ/mol
   Mo: 6 Cl at 2.36–2.50 Å, 1 Mo at 2.69 Å
   Cl: 2 Mo at 2.36–2.50 Å
B) C2/c, 87.6 Å³ per formula unit, relative energy 0.0 kJ/mol
   Mo: 6 Cl at 2.35–2.51 Å, 1 Mo at 2.69 Å
   Cl: 2 Mo at 2.35–2.51 Å
C) C2/m, 88.2 Å³ per formula unit, relative energy 0.4 kJ/mol
   Mo: 6 Cl at 2.36–2.50 Å, 1 Mo at 2.69 Å
   Cl: 2 Mo at 2.36–2.50 Å


# Mixtures of solids and their lowest-energy products at 0 K

MoCl6 + CeCl3: no products of lower energy found

DyN + ErN: no products of lower energy found

CsF + Li ⟶ Cs + LiF
Formation energies (kJ/mol): CsF -555; Li 0; Cs 0; LiF -620.
ΔE = 1×(0) + 1×(-620) − 1×(-555) − 1×(0) = -65 ± 6 kJ/mol

Yb2O3 + Zr: no products of lower energy found

ZrSe2 + Pb: no products of lower energy found

3 ZrI4 + 4 Pr ⟶ 2 Zr + 2 Pr2I5 + ZrI2
Formation energies (kJ/mol): ZrI4 -498.3; Pr 0.0; Zr 0.0; Pr2I5 -1080.9; ZrI2 -300.8.
ΔE = 2×(0.0) + 2×(-1080.9) + 1×(-300.8) − 3×(-498.3) − 4×(0.0) ≈ -968 ± 40 kJ/mol


# Median bond lengths in relaxed crystals

| bond | neighbours | average length, median (Å) | average length, middle 80% (Å) | crystals | example |
| --- | --- | --- | --- | --- | --- |
| Mo(III)–Cl | 6 | 2.44 | 2.43–2.45 | 11 | Cs2NaMoCl6 |


# Crystal structures of MgMo2H4Cl4O6 (±7 meV/atom)

a) Pm, 260.7 Å³ per formula unit, energy above the lowest 0 meV/atom; a = 3.782 Å, b = 8.602 Å, c = 8.014 Å, β = 90.5 °
   Mg: 3 O at 1.95–2.26 Å, 2 Cl at 2.40 Å
   Mo: 4 O at 1.66–2.36 Å, 2 Cl at 2.35–2.47 Å
   H: 1 O at 0.97 Å
   Cl: 0 to 1 Mg at 2.40 Å, 1 Mo at 2.35–2.47 Å
   O: 0 to 2 H at 0.97 Å, 1 to 2 Mo at 1.66–2.36 Å, 0 to 2 Mg at 1.95–2.26 Å

b) P1, 245.6 Å³ per formula unit, energy above the lowest 15 meV/atom; a = 3.769 Å, b = 7.037 Å, c = 9.263 Å, α = 91.4 °, β = 90.5 °, γ = 90.1 °
   Mg: 3 O at 2.15 Å, 3 Cl at 2.35–2.73 Å
   Mo: 4 O at 1.66–2.33 Å, 2 Cl at 2.31–2.57 Å
   H: 1 O at 0.96–0.98 Å
   Cl: 1 Mo at 2.31–2.57 Å, 0 to 2 Mg at 2.35–2.73 Å
   O: 0 to 2 H at 0.96–0.98 Å, 1 to 2 Mo at 1.66–2.33 Å, 0 to 2 Mg at 2.15 Å


# Relaxed crystal structure (±1.2 kcal/mol per atom)

MoH2Cl2O3
Space group Pmn2_1 (No. 31), 16 atoms in the conventional cell
Cell: a = 8.979 Å, b = 3.911 Å, c = 6.866 Å
Mo ×2 at 0.0000 0.1866 0.8084; neighbours 4 O at 1.67–2.26 Å, 2 Cl at 2.33 Å
H ×4 at 0.0869 0.3347 0.4127; neighbours 1 O at 0.97 Å
Cl ×4 at 0.2528 0.2729 0.7483; neighbours 1 Mo at 2.33 Å
O ×2 at 0.0000 0.2526 0.4817; neighbours 2 H at 0.97 Å, 1 Mo at 2.26 Å
O ×2 at 0.0000 0.2384 0.0503; neighbours 1 Mo at 1.67 Å
O ×2 at 0.0000 0.7485 0.7804; neighbours 2 Mo at 1.72–2.21 Å
Volume 120.6 Å³ per formula unit, formation energy -254 kcal/mol